# Relaxed crystal structures (computed, ±0.05 eV/atom)

### Mo8AgGa40
Space group R-3 (No. 148), 147 atoms in the conventional cell
Cell: a = 13.948 Å, c = 15.066 Å
Ga ×3 at 0.6667 0.3333 0.8333; neighbours 12 Ga at 2.90–2.95 Å
Ga ×9 at 0.5000 0.5000 0.0000; neighbours 2 Mo at 2.54 Å, 8 Ga at 2.77–2.84 Å
Ga ×18 at 0.7748 0.2021 0.8370; neighbours 2 Mo at 2.65 Å, 9 Ga at 2.81–3.04 Å
Ga ×18 at 0.5410 0.2187 0.9941; neighbours 2 Mo at 2.66–2.69 Å, 9 Ga at 2.80–3.03 Å
Ga ×18 at 0.6819 0.6933 0.7673; neighbours 2 Mo at 2.56 Å, 7 Ga at 2.76–3.04 Å
Ga ×18 at 0.4820 0.3319 0.1164; neighbours 2 Mo at 2.58–2.60 Å, 7 Ga at 2.76–3.03 Å
Ga ×18 at 0.9861 0.1496 0.8883; neighbours 2 Mo at 2.58–2.63 Å, 5 Ga at 2.70–2.99 Å, 1 Ag at 2.76 Å
Ga ×18 at 0.0199 0.4847 0.6613; neighbours 2 Mo at 2.60–2.62 Å, 7 Ga at 2.70–2.96 Å
Ag ×3 at 0.3333 0.6667 0.6667; neighbours 6 Ga at 2.76 Å, 2 Mo at 3.05 Å
Mo ×6 at 0.6667 0.3333 0.1308; neighbours 9 Ga at 2.58–2.66 Å, 1 Ag at 3.05 Å
Mo ×18 at 0.9588 0.3176 0.9305; neighbours 10 Ga at 2.54–2.69 Å
Volume 846.1 Å³ per formula unit, formation energy -0.179 eV/atom

### NdAgGa3
Space group I4mm (No. 107), 10 atoms in the conventional cell
Cell: a = 4.221 Å, c = 10.967 Å
Nd ×2 at 0.5000 0.5000 0.4853; neighbours 12 Ga at 3.15–3.60 Å, 5 Ag at 3.33–4.02 Å, 4 Nd at 4.22 Å
Ga ×2 at 0.0000 0.0000 0.3939; neighbours 1 Ag at 2.47 Å, 4 Ga at 2.63 Å, 4 Nd at 3.15 Å
Ga ×4 at 0.0000 0.5000 0.2509; neighbours 2 Ag at 2.56 Å, 6 Ga at 2.63–2.99 Å, 4 Nd at 3.33–3.60 Å
Ag ×2 at 0.5000 0.5000 0.1190; neighbours 5 Ga at 2.47–2.56 Å, 5 Nd at 3.33–4.02 Å
Volume 97.7 Å³ per formula unit, formation energy -0.527 eV/atom
Same arrangement of atoms: PrCuAl3, NdAuGa3, ErNi3Si, UNiGa3

### AgGaS2O8
Space group C2/m (No. 12), 24 atoms in the conventional cell
Cell: a = 7.891 Å, b = 5.101 Å, c = 7.213 Å, β = 92.43 °
Ga ×2 at 0.0000 0.0000 0.5000; neighbours 6 O at 1.92–1.97 Å
Ag ×2 at 0.5000 0.5000 0.0000; neighbours 6 O at 2.46–2.58 Å
S ×4 at 0.3635 0.0000 0.7133; neighbours 4 O at 1.43–1.49 Å
O ×4 at 0.2912 0.0000 0.8922; neighbours 1 S at 1.43 Å, 1 Ag at 2.46 Å
O ×8 at 0.4736 0.2356 0.6950; neighbours 1 S at 1.49 Å, 1 Ga at 1.97 Å, 1 Ag at 2.58 Å
O ×4 at 0.2401 0.0000 0.5547; neighbours 1 S at 1.47 Å, 1 Ga at 1.92 Å
Volume 145.0 Å³ per formula unit, formation energy -1.563 eV/atom